# Crystal structures (calculated, ±5 kJ/mol per atom)

### PrOs4P12
Space group Im-3 (No. 204), 34 atoms in the conventional cell
Cell: a = 8.060 Å
Pr ×2 at 0.5000 0.5000 0.5000; neighbours 12 P at 3.10 Å, 8 Os at 3.49 Å
P ×24 at 0.8572 0.0000 0.3572; neighbours 2 P at 2.30 Å, 2 Os at 2.36 Å, 1 Pr at 3.10 Å
Os ×8 at 0.7500 0.7500 0.2500; neighbours 6 P at 2.36 Å, 2 Pr at 3.49 Å
Volume 261.8 Å³ per formula unit, formation energy -1073 kJ/mol

### Er3Pb
Space group I4/mmm (No. 139), 8 atoms in the conventional cell
Cell: a = 4.576 Å, c = 10.372 Å
Er ×4 at 0.0000 0.5000 0.2500; neighbours 12 Er at 3.24–4.58 Å, 4 Pb at 3.46 Å
Er ×2 at 0.5000 0.5000 0.0000; neighbours 4 Pb at 3.24 Å, 12 Er at 3.46–4.58 Å
Pb ×2 at 0.0000 0.0000 0.0000; neighbours 12 Er at 3.24–3.46 Å
Volume 108.6 Å³ per formula unit, formation energy -142 kJ/mol

### KNdMn4O12
Space group P1 (No. 1), 18 atoms in the conventional cell
Cell: a = 6.105 Å, b = 6.143 Å, c = 6.738 Å, α = 89.55 °, β = 89.61 °, γ = 68.15 °
K ×1 at 0.9699 0.9951 0.9664; neighbours 11 O at 2.58–3.45 Å
Nd ×1 at 0.4707 0.4493 0.4692; neighbours 9 O at 2.29–2.96 Å
Mn ×1 at 0.9587 0.4409 0.2578; neighbours 5 O at 1.65–1.89 Å
Mn ×1 at 0.9721 0.4919 0.7500; neighbours 5 O at 1.69–1.91 Å
Mn ×1 at 0.4770 0.9611 0.7438; neighbours 5 O at 1.65–1.94 Å
Mn ×1 at 0.4399 0.9352 0.2546; neighbours 5 O at 1.65–1.90 Å
O ×1 at 0.2401 0.8157 0.2745; neighbours 1 Mn at 1.65 Å, 1 Nd at 2.53 Å, 1 K at 2.63 Å
O ×1 at 0.8388 0.2413 0.2841; neighbours 1 Mn at 1.65 Å, 1 Nd at 2.47 Å, 1 K at 2.58 Å
O ×1 at 0.7793 0.3571 0.7152; neighbours 1 Mn at 1.69 Å, 1 Nd at 2.42 Å, 1 K at 2.68 Å
O ×1 at 0.3412 0.7760 0.7165; neighbours 1 Mn at 1.65 Å, 1 Nd at 2.51 Å, 1 K at 2.74 Å
O ×1 at 0.6706 0.6699 0.3449; neighbours 2 Mn at 1.82–1.89 Å, 1 Nd at 2.29 Å
O ×1 at 0.2600 0.2545 0.1934; neighbours 2 Mn at 1.82–1.90 Å, 1 Nd at 2.78 Å, 1 K at 3.19 Å
O ×1 at 0.2768 0.2577 0.8021; neighbours 2 Mn at 1.82–1.91 Å, 1 Nd at 2.96 Å, 1 K at 3.09 Å
O ×1 at 0.7804 0.8064 0.7071; neighbours 2 Mn at 1.76–1.87 Å, 1 K at 2.61 Å
O ×1 at 0.9264 0.5675 0.0230; neighbours 2 Mn at 1.74–1.89 Å, 2 K at 2.76–3.45 Å
O ×1 at 0.0746 0.4980 0.4895; neighbours 2 Mn at 1.81–1.86 Å, 1 Nd at 2.33 Å
O ×1 at 0.5570 0.9123 0.0224; neighbours 2 Mn at 1.70–1.94 Å, 2 K at 2.77–3.45 Å
O ×1 at 0.4672 0.0708 0.4853; neighbours 2 Mn at 1.81–1.86 Å, 1 Nd at 2.34 Å
Volume 234.5 Å³ per formula unit, formation energy -2891 kJ/mol

### LuBr
Space group P6_3mc (No. 186), 4 atoms in the conventional cell
Cell: a = 3.559 Å, c = 9.790 Å
Lu ×2 at 0.3333 0.6667 0.3312; neighbours 4 Br at 2.81–2.93 Å
Br ×2 at 0.3333 0.6667 0.0438; neighbours 4 Lu at 2.81–2.93 Å
Volume 53.7 Å³ per formula unit, formation energy -206 kJ/mol

### KBiP2Se6
Space group P2_1 (No. 4), 20 atoms in the conventional cell
Cell: a = 6.896 Å, b = 7.634 Å, c = 10.191 Å, β = 91.49 °
K ×2 at 0.1960 0.9579 0.4988; neighbours 9 Se at 3.29–3.69 Å
Bi ×2 at 0.2991 0.7110 0.9810; neighbours 8 Se at 2.81–3.53 Å
P ×2 at 0.1910 0.2507 0.8220; neighbours 3 Se at 2.16–2.23 Å, 1 P at 2.24 Å
P ×2 at 0.7016 0.9705 0.3020; neighbours 3 Se at 2.12–2.22 Å, 1 P at 2.24 Å
Se ×2 at 0.1513 0.3696 0.0189; neighbours 1 P at 2.23 Å, 2 Bi at 2.83–3.33 Å
Se ×2 at 0.6684 0.8805 0.4973; neighbours 1 P at 2.12 Å, 3 K at 3.31–3.69 Å
Se ×2 at 0.4268 0.0558 0.8211; neighbours 1 P at 2.20 Å, 2 Bi at 2.97–3.23 Å, 1 K at 3.69 Å
Se ×2 at 0.9172 0.1751 0.2716; neighbours 1 P at 2.18 Å, 1 Bi at 2.95 Å, 2 K at 3.29–3.40 Å
Se ×2 at 0.0781 0.6558 0.2637; neighbours 1 P at 2.16 Å, 1 Bi at 3.32 Å, 2 K at 3.41–3.46 Å
Se ×2 at 0.5627 0.5595 0.8084; neighbours 1 P at 2.22 Å, 2 Bi at 2.81–3.53 Å, 1 K at 3.67 Å
Volume 268.2 Å³ per formula unit, formation energy -429 kJ/mol

### TiFe6Ge6
Space group P6/mmm (No. 191), 13 atoms in the conventional cell
Cell: a = 5.004 Å, c = 8.025 Å
Ti ×1 at 0.0000 0.0000 0.0000; neighbours 8 Ge at 2.70–2.89 Å, 12 Fe at 3.20 Å
Fe ×6 at 0.0000 0.5000 0.2489; neighbours 6 Ge at 2.47–2.60 Å, 4 Fe at 2.50 Å, 2 Ti at 3.20 Å
Ge ×2 at 0.6667 0.3333 0.5000; neighbours 6 Fe at 2.48 Å
Ge ×2 at 0.6667 0.3333 0.0000; neighbours 6 Fe at 2.47 Å, 3 Ti at 2.89 Å
Ge ×2 at 0.0000 0.0000 0.6636; neighbours 6 Fe at 2.60 Å, 1 Ge at 2.63 Å, 1 Ti at 2.70 Å
Volume 174.0 Å³ per formula unit, formation energy -237 kJ/mol